Relaxed crystal structures (calculated, ±0.07 eV/atom)

### LiAg2Sb
Space group I4/mmm (No. 139), 8 atoms in the conventional cell
Cell: a = 4.312 Å, c = 7.831 Å
Li ×2 at 0.0000 0.0000 0.0000
Ag ×4 at 0.0000 0.5000 0.2500
Sb ×2 at 0.5000 0.5000 0.0000
Volume 72.8 Å³ per formula unit, formation energy -0.226 eV/atom
Same arrangement of atoms: Mg2RhHg, VRh2Sn, TlIn2Bi, Pd2PtCd

### Tc2SiAs
Space group Cm (No. 8), 8 atoms in the conventional cell
Cell: a = 8.713 Å, b = 3.075 Å, c = 5.750 Å, β = 130.97 °
Si ×2 at 0.4531 0.0000 0.0134
Tc ×2 at 0.6960 0.0000 0.5729
Tc ×2 at 0.8053 0.0000 0.1735
As ×2 at 0.0455 0.0000 0.7402
Volume 58.2 Å³ per formula unit, formation energy -0.221 eV/atom

### Pb14Nb10O39
Space group P1 (No. 1), 63 atoms in the conventional cell
Cell: a = 7.526 Å, b = 7.529 Å, c = 16.599 Å, α = 76.93 °, β = 89.95 °, γ = 89.86 °
Nb: neighbours 6 O at 1.84–2.18 Å
Pb: neighbours 6 to 8 O at 2.16–3.09 Å
O: neighbours 0 to 2 Nb at 1.84–2.18 Å, 2 to 4 Pb at 2.16–3.09 Å
Volume 916.2 Å³ per formula unit, formation energy -2.171 eV/atom

### YNp3
Space group I4/mmm (No. 139), 8 atoms in the conventional cell
Cell: a = 4.694 Å, c = 9.462 Å
Y ×2 at 0.0000 0.0000 0.0000
Np ×4 at 0.0000 0.5000 0.2500
Np ×2 at 0.0000 0.0000 0.5000
Volume 104.2 Å³ per formula unit, formation energy 0.375 eV/atom

### Sr3P4O13
Space group P-1 (No. 2), 40 atoms in the conventional cell
Cell: a = 7.243 Å, b = 7.685 Å, c = 10.121 Å, α = 102.29 °, β = 103.43 °, γ = 94.55 °
Sr ×2 at 0.7860 0.7702 0.3769
Sr ×2 at 0.7067 0.2168 0.1372
Sr ×2 at 0.7530 0.0230 0.7594
P ×2 at 0.1393 0.4614 0.3453
P ×2 at 0.8247 0.8108 0.0243
P ×2 at 0.6695 0.1917 0.4884
P ×2 at 0.6359 0.4608 0.8597
O ×2 at 0.4552 0.5132 0.7850
O ×2 at 0.7938 0.4665 0.7745
O ×2 at 0.1847 0.2790 0.3580
O ×2 at 0.9952 0.8075 0.9635
O ×2 at 0.7395 0.4052 0.5154
O ×2 at 0.9328 0.4852 0.3181
O ×2 at 0.5273 0.1800 0.5744
O ×2 at 0.3364 0.0994 0.0479
O ×2 at 0.1535 0.8934 0.4567
O ×2 at 0.1227 0.1145 0.8184
O ×2 at 0.2662 0.3975 0.9979
O ×2 at 0.4059 0.8713 0.6678
O ×2 at 0.3763 0.7187 0.1064
Volume 265.2 Å³ per formula unit, formation energy -3.028 eV/atom

### ZrO2
Space group Pnma (No. 62), 12 atoms in the conventional cell
Cell: a = 5.560 Å, b = 3.312 Å, c = 6.464 Å
Zr ×4 at 0.7539 0.7500 0.3886
O ×4 at 0.9748 0.2500 0.1619
O ×4 at 0.8597 0.2500 0.5741
Volume 29.8 Å³ per formula unit, formation energy -3.728 eV/atom